# Crystal structures (calculated, from a machine-learned potential, ±0.03 eV per atom)

Na6Y4Sc4Si3S9O48
Space group P1 (No. 1), 222 atoms in the conventional cell
Cell: a = 8.938 Å, b = 15.433 Å, c = 22.759 Å, α = 89.45 °, β = 89.89 °, γ = 89.81 °
Na: neighbours 5 to 8 O at 2.24–3.04 Å
Y: neighbours 6 to 7 O at 2.01–2.74 Å
Sc: neighbours 6 O at 1.86–2.31 Å
Si: neighbours 4 O at 1.60–1.66 Å
S: neighbours 4 O at 1.44–1.49 Å
O: neighbours 0 to 1 Si at 1.60–1.66 Å, 0 to 1 Sc at 1.86–2.31 Å, 0 to 2 Na at 2.24–3.04 Å, 0 to 1 S at 1.44–1.49 Å, 0 to 2 Y at 2.01–2.74 Å
Volume 1046.4 Å³ per formula unit, formation energy -191.85 eV per formula unit

---

Na6Zn4Sc4SiS11O48
Space group P1 (No. 1), 222 atoms in the conventional cell
Cell: a = 8.715 Å, b = 15.104 Å, c = 21.957 Å, α = 90.10 °, β = 90.11 °, γ = 90.07 °
Na: neighbours 6 to 8 O at 2.23–3.04 Å
Sc: neighbours 6 O at 1.88–2.23 Å
Zn: neighbours 4 to 6 O at 1.91–2.23 Å
Si: neighbours 4 O at 1.60–1.63 Å
S: neighbours 4 O at 1.44–1.49 Å
O: neighbours 0 to 1 S at 1.44–1.49 Å, 0 to 1 Sc at 1.88–2.23 Å, 0 to 1 Zn at 1.91–2.23 Å, 0 to 1 Si at 1.60–1.63 Å, 0 to 3 Na at 2.23–3.04 Å
Volume 963.4 Å³ per formula unit, formation energy -160.54 eV per formula unit

---

Na4Zn2Sc2SiS5O24
Space group P1 (No. 1), 114 atoms in the conventional cell
Cell: a = 8.757 Å, b = 8.793 Å, c = 21.938 Å, α = 90.01 °, β = 90.64 °, γ = 119.77 °
Na: neighbours 6 to 8 O at 2.23–2.88 Å
Sc: neighbours 6 O at 1.90–2.24 Å
Zn: neighbours 5 to 6 O at 1.88–2.34 Å
Si: neighbours 4 O at 1.60–1.65 Å
S: neighbours 4 O at 1.44–1.49 Å
O: neighbours 0 to 1 S at 1.44–1.49 Å, 0 to 1 Zn at 1.88–2.34 Å, 0 to 3 Na at 2.23–2.88 Å, 0 to 1 Sc at 1.90–2.24 Å, 0 to 1 Si at 1.60–1.65 Å
Volume 488.7 Å³ per formula unit, formation energy -84.70 eV per formula unit

---

Na10Zn4Sc4Si3S9O48
Space group P1 (No. 1), 234 atoms in the conventional cell
Cell: a = 8.757 Å, b = 15.565 Å, c = 22.034 Å, α = 87.82 °, β = 89.79 °, γ = 89.56 °
Na: neighbours 6 to 8 O at 2.23–3.04 Å
Sc: neighbours 6 to 7 O at 1.90–2.43 Å
Zn: neighbours 4 to 5 O at 1.86–2.35 Å
Si: neighbours 4 O at 1.59–1.66 Å
S: neighbours 4 O at 1.44–1.50 Å
O: neighbours 0 to 1 S at 1.44–1.50 Å, 0 to 1 Zn at 1.86–2.35 Å, 0 to 3 Na at 2.23–3.04 Å, 0 to 1 Si at 1.59–1.66 Å, 0 to 1 Sc at 1.90–2.43 Å
Volume 1000.4 Å³ per formula unit, formation energy -178.13 eV per formula unit

---

Na4Sc2Zr2Si3S3O24
Space group P1 (No. 1), 114 atoms in the conventional cell
Cell: a = 8.895 Å, b = 8.905 Å, c = 22.764 Å, α = 89.75 °, β = 89.74 °, γ = 60.06 °
Na: neighbours 5 to 8 O at 2.26–3.03 Å
Zr: neighbours 6 O at 1.91–2.33 Å
Sc: neighbours 6 O at 1.91–2.35 Å
Si: neighbours 4 O at 1.58–1.67 Å
S: neighbours 4 O at 1.44–1.49 Å
O: neighbours 0 to 1 Si at 1.58–1.67 Å, 0 to 1 Sc at 1.91–2.35 Å, 0 to 2 Na at 2.26–3.03 Å, 0 to 1 S at 1.44–1.49 Å, 0 to 1 Zr at 1.91–2.33 Å
Volume 520.9 Å³ per formula unit, formation energy -104.31 eV per formula unit

---

Na2Sc4Zr4Si3S9O48
Space group P1 (No. 1), 210 atoms in the conventional cell
Cell: a = 8.800 Å, b = 15.250 Å, c = 22.851 Å, α = 90.04 °, β = 90.08 °, γ = 90.01 °
Na: neighbours 5 to 6 O at 2.24–3.00 Å
Zr: neighbours 6 O at 1.86–2.25 Å
Sc: neighbours 6 O at 1.86–2.25 Å
Si: neighbours 4 O at 1.58–1.66 Å
S: neighbours 4 O at 1.44–1.50 Å
O: neighbours 0 to 1 Si at 1.58–1.66 Å, 0 to 1 Sc at 1.86–2.25 Å, 0 to 1 Na at 2.24–3.00 Å, 0 to 1 Zr at 1.86–2.25 Å, 0 to 1 S at 1.44–1.50 Å
Volume 1022.2 Å³ per formula unit, formation energy -178.06 eV per formula unit

---

NaScZrSiS2O12
Space group Cc (No. 9), 216 atoms in the conventional cell
Cell: a = 15.309 Å, b = 8.808 Å, c = 22.802 Å, β = 90.13 °
Na ×4; neighbours 5 O at 2.26–2.52 Å
Na ×4; neighbours 6 O at 2.27–2.77 Å
Na ×4; neighbours 6 O at 2.25–2.91 Å
Zr ×4; neighbours 6 O at 1.90–2.21 Å
Zr ×4; neighbours 6 O at 1.90–2.24 Å
Zr ×4; neighbours 6 O at 1.98–2.17 Å
Sc ×4; neighbours 6 O at 1.94–2.20 Å
Sc ×4; neighbours 6 O at 1.93–2.25 Å
Sc ×4; neighbours 6 O at 1.93–2.17 Å
Si ×4; neighbours 4 O at 1.59–1.65 Å
Si ×4; neighbours 4 O at 1.59–1.65 Å
Si ×4; neighbours 4 O at 1.58–1.65 Å
S ×4; neighbours 4 O at 1.45–1.48 Å
S ×4; neighbours 4 O at 1.45–1.49 Å
S ×4; neighbours 4 O at 1.45–1.48 Å
S ×4; neighbours 4 O at 1.45–1.49 Å
S ×4; neighbours 4 O at 1.45–1.48 Å
S ×4; neighbours 4 O at 1.46–1.48 Å
O ×4; neighbours 1 Si at 1.64 Å, 1 Zr at 1.90 Å
O ×4; neighbours 1 S at 1.47 Å, 1 Zr at 2.21 Å
O ×4; neighbours 1 S at 1.48 Å, 1 Zr at 2.16 Å
O ×4; neighbours 1 Si at 1.59 Å, 1 Sc at 1.94 Å
O ×4; neighbours 1 S at 1.45 Å, 1 Sc at 2.14 Å
O ×4; neighbours 1 S at 1.45 Å, 1 Sc at 2.10 Å
O ×4; neighbours 1 S at 1.47 Å, 1 Zr at 2.13 Å
O ×4; neighbours 1 Si at 1.65 Å, 1 Zr at 1.90 Å
O ×4; neighbours 1 S at 1.47 Å, 1 Zr at 2.20 Å
O ×4; neighbours 1 S at 1.45 Å, 1 Sc at 2.18 Å
O ×4; neighbours 1 S at 1.45 Å, 1 Sc at 2.11 Å
O ×4; neighbours 1 Si at 1.61 Å, 1 Sc at 1.93 Å, 1 Na at 2.52 Å
O ×4; neighbours 1 S at 1.48 Å, 1 Zr at 2.10 Å
O ×4; neighbours 1 Si at 1.64 Å, 1 Zr at 1.98 Å, 1 Na at 2.51 Å
O ×4; neighbours 1 S at 1.48 Å, 1 Zr at 2.09 Å
O ×4; neighbours 1 S at 1.45 Å, 1 Sc at 2.15 Å
O ×4; neighbours 1 S at 1.46 Å, 1 Sc at 2.13 Å
O ×4; neighbours 1 Si at 1.58 Å, 1 Sc at 1.93 Å
O ×4; neighbours 1 S at 1.48 Å, 1 Zr at 2.14 Å
O ×4; neighbours 1 S at 1.46 Å, 1 Zr at 2.19 Å
O ×4; neighbours 1 Si at 1.65 Å, 1 Zr at 1.95 Å, 1 Na at 2.33 Å
O ×4; neighbours 1 S at 1.46 Å, 1 Sc at 2.20 Å, 1 Na at 2.43 Å
O ×4; neighbours 1 Si at 1.59 Å, 1 Sc at 1.99 Å, 1 Na at 2.26 Å
O ×4; neighbours 1 S at 1.45 Å, 1 Sc at 2.12 Å
O ×4; neighbours 1 Si at 1.65 Å, 1 Zr at 1.95 Å, 1 Na at 2.39 Å
O ×4; neighbours 1 S at 1.49 Å, 1 Zr at 2.15 Å, 1 Na at 2.77 Å
O ×4; neighbours 1 S at 1.48 Å, 1 Zr at 2.24 Å, 1 Na at 2.55 Å
O ×4; neighbours 1 S at 1.45 Å, 1 Sc at 2.25 Å, 1 Na at 2.67 Å
O ×4; neighbours 1 Si at 1.60 Å, 1 Sc at 1.96 Å, 1 Na at 2.27 Å
O ×4; neighbours 1 S at 1.46 Å, 1 Sc at 2.15 Å, 1 Na at 2.68 Å
O ×4; neighbours 1 S at 1.48 Å, 1 Zr at 2.14 Å, 1 Na at 2.91 Å
O ×4; neighbours 1 S at 1.49 Å, 1 Zr at 2.17 Å, 1 Na at 2.58 Å
O ×4; neighbours 1 Si at 1.63 Å, 1 Zr at 2.00 Å, 1 Na at 2.35 Å
O ×4; neighbours 1 Si at 1.60 Å, 1 Sc at 2.00 Å, 1 Na at 2.25 Å
O ×4; neighbours 1 S at 1.47 Å, 1 Sc at 2.17 Å, 1 Na at 2.60 Å
O ×4; neighbours 1 S at 1.46 Å, 1 Sc at 2.16 Å, 1 Na at 2.91 Å
Volume 256.2 Å³ per formula unit, formation energy -47.20 eV per formula unit

---

Na10Sc4Zr4Si7S5O48
Space group P1 (No. 1), 234 atoms in the conventional cell
Cell: a = 8.977 Å, b = 15.556 Å, c = 22.375 Å, α = 89.43 °, β = 89.89 °, γ = 89.93 °
Na: neighbours 4 to 9 O at 2.25–3.04 Å
Zr: neighbours 6 O at 1.92–2.32 Å
Sc: neighbours 6 O at 1.95–2.38 Å
Si: neighbours 4 O at 1.59–1.66 Å
S: neighbours 4 O at 1.44–1.50 Å
O: neighbours 0 to 1 S at 1.44–1.50 Å, 0 to 1 Sc at 1.95–2.38 Å, 0 to 3 Na at 2.25–3.04 Å, 0 to 1 Si at 1.59–1.66 Å, 0 to 1 Zr at 1.92–2.32 Å
Volume 1041.5 Å³ per formula unit, formation energy -217.85 eV per formula unit